Crystal structures (computed, from a machine-learned potential, ±0.05 eV/atom)

### Er3Fe2Ge3
Space group Cmcm (No. 63), 32 atoms in the conventional cell
Cell: a = 4.132 Å, b = 10.501 Å, c = 13.689 Å
Er ×8 at 0.5000 0.0795 0.8879; neighbours 7 Ge at 2.94–3.32 Å, 4 Fe at 3.01–3.13 Å, 7 Er at 3.50–4.13 Å
Er ×4 at 0.5000 0.3610 0.7500; neighbours 5 Ge at 2.86–3.21 Å, 4 Fe at 3.18 Å, 8 Er at 3.51–4.13 Å
Fe ×8 at 0.5000 0.2158 0.4165; neighbours 4 Ge at 2.38–2.59 Å, 6 Er at 3.01–3.18 Å, 2 Fe at 3.16 Å
Ge ×8 at 0.5000 0.3820 0.9586; neighbours 3 Fe at 2.38–2.44 Å, 1 Ge at 2.73 Å, 6 Er at 2.86–3.32 Å
Ge ×4 at 0.0000 0.1662 0.7500; neighbours 2 Fe at 2.59 Å, 7 Er at 2.91–3.21 Å
Volume 148.5 Å³ per formula unit, formation energy -0.708 eV/atom

---

### La10Bi8O27
Space group P1 (No. 1), 45 atoms in the conventional cell
Cell: a = 8.195 Å, b = 10.305 Å, c = 10.344 Å, α = 70.99 °, β = 78.54 °, γ = 78.51 °
La ×1 at 0.1640 0.0110 0.3354; neighbours 8 O at 2.28–2.87 Å
La ×1 at 0.8409 0.6645 0.9752; neighbours 7 O at 2.29–2.62 Å
La ×1 at 0.6592 0.0325 0.3300; neighbours 7 O at 2.40–2.49 Å
La ×1 at 0.3380 0.6709 0.9747; neighbours 7 O at 2.36–2.53 Å
La ×1 at 0.9977 0.0073 0.9948; neighbours 8 O at 2.50–2.83 Å
La ×1 at 0.5015 0.0058 0.9956; neighbours 8 O at 2.51–2.79 Å
La ×1 at 0.1621 0.3303 0.0261; neighbours 7 O at 2.38–2.54 Å
La ×1 at 0.6649 0.3387 0.9940; neighbours 8 O at 2.32–2.79 Å
La ×1 at 0.3326 0.0065 0.6646; neighbours 8 O at 2.35–2.73 Å
La ×1 at 0.8383 0.9768 0.6687; neighbours 7 O at 2.38–2.52 Å
Bi ×1 at 0.4992 0.3116 0.6902; neighbours 4 O at 2.08–2.22 Å
Bi ×1 at 0.9995 0.3126 0.6905; neighbours 4 O at 2.08–2.22 Å
Bi ×1 at 0.8341 0.3329 0.3295; neighbours 4 O at 2.12–2.21 Å
Bi ×1 at 0.3338 0.3347 0.3294; neighbours 4 O at 2.11–2.25 Å
Bi ×1 at 0.6607 0.6733 0.6649; neighbours 4 O at 2.11–2.26 Å
Bi ×1 at 0.1706 0.6708 0.6675; neighbours 4 O at 2.11–2.24 Å
Bi ×1 at 0.4948 0.6929 0.3113; neighbours 3 O at 2.02–2.08 Å
Bi ×1 at 0.0029 0.6933 0.3132; neighbours 3 O at 2.02–2.08 Å
O ×1 at 0.9845 0.2709 0.9030; neighbours 1 Bi at 2.08 Å, 3 La at 2.39–2.64 Å
O ×1 at 0.5708 0.0986 0.7319; neighbours 1 Bi at 2.08 Å, 3 La at 2.38–2.63 Å
O ×1 at 0.0135 0.0997 0.7311; neighbours 1 Bi at 2.08 Å, 3 La at 2.39–2.64 Å
O ×1 at 0.4292 0.2697 0.9026; neighbours 1 Bi at 2.08 Å, 3 La at 2.38–2.62 Å
O ×1 at 0.8709 0.1137 0.4171; neighbours 1 Bi at 2.12 Å, 3 La at 2.49–2.52 Å
O ×1 at 0.6301 0.5970 0.8830; neighbours 1 Bi at 2.11 Å, 3 La at 2.44–2.51 Å
O ×1 at 0.1325 0.5836 0.8876; neighbours 1 Bi at 2.14 Å, 3 La at 2.46–2.52 Å
O ×1 at 0.3650 0.1160 0.4058; neighbours 1 Bi at 2.11 Å, 3 La at 2.46–2.53 Å
O ×1 at 0.2752 0.2501 0.6506; neighbours 2 Bi at 2.21 Å, 1 La at 2.42 Å
O ×1 at 0.7237 0.3538 0.7507; neighbours 2 Bi at 2.21 Å, 1 La at 2.42 Å
O ×1 at 0.2054 0.0807 0.0994; neighbours 4 La at 2.28–2.53 Å
O ×1 at 0.1089 0.2776 0.2774; neighbours 2 Bi at 2.21–2.25 Å, 2 La at 2.44–2.58 Å
O ×1 at 0.6102 0.2826 0.2809; neighbours 2 Bi at 2.19–2.22 Å, 2 La at 2.42–2.79 Å
O ×1 at 0.7961 0.9019 0.9181; neighbours 4 La at 2.29–2.53 Å
O ×1 at 0.7046 0.0985 0.0824; neighbours 4 La at 2.32–2.51 Å
O ×1 at 0.2932 0.9156 0.9071; neighbours 4 La at 2.35–2.53 Å
O ×1 at 0.3878 0.7243 0.7226; neighbours 2 Bi at 2.19 Å, 2 La at 2.45–2.73 Å
O ×1 at 0.8909 0.7223 0.7191; neighbours 2 Bi at 2.24–2.26 Å, 2 La at 2.47–2.48 Å
O ×1 at 0.2333 0.7248 0.3431; neighbours 2 Bi at 2.08 Å, 1 La at 2.87 Å
O ×1 at 0.8618 0.4195 0.1119; neighbours 1 Bi at 2.12 Å, 3 La at 2.45–2.60 Å
O ×1 at 0.6264 0.8947 0.5785; neighbours 1 Bi at 2.14 Å, 3 La at 2.49–2.57 Å
O ×1 at 0.3726 0.4211 0.1086; neighbours 1 Bi at 2.15 Å, 3 La at 2.48–2.57 Å
O ×1 at 0.1372 0.8893 0.5850; neighbours 1 Bi at 2.11 Å, 3 La at 2.46–2.58 Å
O ×1 at 0.5395 0.7180 0.1053; neighbours 1 Bi at 2.03 Å, 3 La at 2.53–2.79 Å
O ×1 at 0.0482 0.7152 0.1076; neighbours 1 Bi at 2.03 Å, 3 La at 2.53–2.83 Å
O ×1 at 0.9346 0.9006 0.2747; neighbours 1 Bi at 2.02 Å, 3 La at 2.46–2.72 Å
O ×1 at 0.4791 0.8999 0.2740; neighbours 1 Bi at 2.02 Å, 3 La at 2.46–2.71 Å
Volume 800.8 Å³ per formula unit, formation energy -2.648 eV/atom

---

### Dy11In6Si4
Space group I4/mmm (No. 139), 84 atoms in the conventional cell
Cell: a = 11.368 Å, c = 16.013 Å
Dy ×16 at 0.7504 0.5000 0.1855; neighbours 3 Si at 3.02–3.17 Å, 4 In at 3.33–3.38 Å, 10 Dy at 3.58–4.51 Å
Dy ×16 at 0.3489 0.0000 0.8987; neighbours 3 Si at 2.94 Å, 4 In at 3.06–3.32 Å, 9 Dy at 3.24–4.73 Å
Dy ×8 at 0.8339 0.8339 0.5000; neighbours 4 Si at 2.79–3.30 Å, 3 In at 3.30–3.42 Å, 10 Dy at 3.65–4.13 Å
Dy ×4 at 0.5000 0.5000 0.3300; neighbours 8 In at 3.32–3.42 Å, 1 Si at 3.34 Å, 8 Dy at 3.67–4.12 Å
In ×16 at 0.7064 0.7064 0.3294; neighbours 2 In at 2.90–3.00 Å, 8 Dy at 3.06–3.42 Å
In ×8 at 0.6286 0.6286 0.5000; neighbours 4 In at 2.92–3.00 Å, 7 Dy at 3.30–3.42 Å
Si ×8 at 0.0000 0.6535 0.5000; neighbours 8 Dy at 2.79–3.17 Å
Si ×4 at 0.0000 0.0000 0.6213; neighbours 9 Dy at 3.03–3.34 Å
Si ×4 at 0.5000 0.0000 0.7500; neighbours 8 Dy at 2.94–3.02 Å
Volume 517.4 Å³ per formula unit, formation energy -0.720 eV/atom

---

### FeSeO3F
Space group P2_1/c (No. 14), 24 atoms in the conventional cell
Cell: a = 4.948 Å, b = 5.140 Å, c = 12.303 Å, β = 105.50 °
Fe ×4 at 0.6168 0.2548 0.0723; neighbours 4 O at 1.93–2.07 Å, 2 F at 1.95–2.00 Å
Se ×4 at 0.8173 0.3540 0.3341; neighbours 3 O at 1.69–1.74 Å
O ×4 at 0.0186 0.6243 0.3476; neighbours 1 Se at 1.69 Å, 1 Fe at 1.93 Å
O ×4 at 0.6129 0.4364 0.4239; neighbours 1 Se at 1.74 Å, 2 Fe at 2.00–2.07 Å
O ×4 at 0.5861 0.4237 0.2094; neighbours 1 Se at 1.69 Å, 1 Fe at 1.94 Å
F ×4 at 0.7400 0.5668 0.0085; neighbours 2 Fe at 1.95–2.00 Å
Volume 75.4 Å³ per formula unit, formation energy -1.521 eV/atom

---

### LaSeF
Space group P6_3/mmc (No. 194), 6 atoms in the conventional cell
Cell: a = 4.195 Å, c = 8.146 Å
La ×2 at 0.3333 0.6667 0.2500; neighbours 3 F at 2.42 Å, 6 Se at 3.16 Å
Se ×2 at 0.0000 0.0000 0.5000; neighbours 6 La at 3.16 Å
F ×2 at 0.6667 0.3333 0.2500; neighbours 3 La at 2.42 Å
Volume 62.1 Å³ per formula unit, formation energy -3.297 eV/atom

---

### RhHg2
Space group P4/mmm (No. 123), 3 atoms in the conventional cell
Cell: a = 4.537 Å, c = 3.001 Å
Hg ×2 at 0.5000 0.0000 0.5000; neighbours 4 Rh at 2.72 Å, 6 Hg at 3.00–3.21 Å
Rh ×1 at 0.0000 0.0000 0.0000; neighbours 8 Hg at 2.72 Å, 2 Rh at 3.00 Å
Volume 61.8 Å³ per formula unit, formation energy -0.094 eV/atom

---

### GeC4Br2F10
Space group P4_32_12 (No. 96), 68 atoms in the conventional cell
Cell: a = 8.573 Å, c = 14.637 Å
Ge ×4 at 0.6149 0.3851 0.7500; neighbours 2 C at 2.01 Å, 2 Br at 2.26 Å
C ×8 at 0.5924 0.5373 0.6463; neighbours 2 F at 1.35 Å, 1 C at 1.53 Å, 1 Ge at 2.01 Å
C ×8 at 0.5973 0.7113 0.6710; neighbours 3 F at 1.32 Å, 1 C at 1.53 Å
Br ×8 at 0.5869 0.1493 0.6836; neighbours 1 Ge at 2.26 Å
F ×8 at 0.7089 0.5099 0.5864; neighbours 1 C at 1.35 Å
F ×8 at 0.4557 0.5094 0.6037; neighbours 1 C at 1.35 Å
F ×8 at 0.5778 0.7987 0.5972; neighbours 1 C at 1.32 Å
F ×8 at 0.4843 0.7439 0.7302; neighbours 1 C at 1.33 Å
F ×8 at 0.7336 0.7464 0.7088; neighbours 1 C at 1.33 Å
Volume 268.9 Å³ per formula unit, formation energy -1.414 eV/atom

---

### InBi2NbO7
Space group C2 (No. 5), 44 atoms in the conventional cell
Cell: a = 12.994 Å, b = 7.845 Å, c = 7.585 Å, β = 125.63 °
Nb ×4 at 0.7385 0.2432 0.4857; neighbours 6 O at 1.85–2.26 Å
In ×2 at 0.0000 0.0130 0.0000; neighbours 6 O at 2.13–2.16 Å
In ×2 at 0.0000 0.0088 0.5000; neighbours 6 O at 2.13–2.16 Å
Bi ×2 at 0.0000 0.4364 0.5000; neighbours 6 O at 2.13–2.84 Å
Bi ×2 at 0.0000 0.4402 0.0000; neighbours 6 O at 2.13–2.84 Å
Bi ×4 at 0.2857 0.2798 0.0523; neighbours 6 O at 2.11–2.89 Å
O ×4 at 0.8086 0.5155 0.5586; neighbours 2 Nb at 1.85–2.26 Å, 2 Bi at 2.84 Å
O ×4 at 0.9087 0.9940 0.1590; neighbours 1 Bi at 2.13 Å, 2 In at 2.13 Å
O ×4 at 0.1148 0.2249 0.5385; neighbours 1 Nb at 2.02 Å, 1 Bi at 2.13 Å, 1 In at 2.16 Å
O ×4 at 0.6322 0.3159 0.1993; neighbours 1 Nb at 1.86 Å, 1 In at 2.15 Å, 1 Bi at 2.69 Å
O ×4 at 0.1182 0.2287 0.1819; neighbours 1 Nb at 2.09 Å, 2 Bi at 2.13–2.89 Å, 1 In at 2.16 Å
O ×4 at 0.6400 0.3131 0.5943; neighbours 1 Nb at 1.96 Å, 1 In at 2.16 Å, 1 Bi at 2.27 Å
O ×4 at 0.6233 0.9359 0.8732; neighbours 4 Bi at 2.11–2.87 Å
Volume 157.1 Å³ per formula unit, formation energy -1.925 eV/atom